Numbers of I neighbours of La, 187 sites with I alone (calculated, machine-learned potential)

neighbours: 5, 8, 7, 4, 6, 3, 9, other
share: 50%, 17%, 11%, 11%, 4%, 3%, 3%, 1%